Relaxed crystal structure (calculated, ±0.05 eV per atom)

K3NaH8P2O11
Space group P2_1/c (No. 14), 100 atoms in the conventional cell
Cell: a = 5.646 Å, b = 11.746 Å, c = 17.437 Å, β = 92.95 °
K ×4 at 0.7121 0.5710 0.0740; neighbours 8 O at 2.73–3.05 Å
K ×4 at 0.2262 0.3472 0.5280; neighbours 8 O at 2.65–2.98 Å
K ×4 at 0.2251 0.5364 0.3250; neighbours 8 O at 2.70–3.33 Å
Na ×4 at 0.1970 0.4122 0.1397; neighbours 6 O at 2.30–2.87 Å
P ×4 at 0.2786 0.7877 0.4272; neighbours 4 O at 1.51–1.63 Å
P ×4 at 0.2655 0.8591 0.2649; neighbours 4 O at 1.52–1.62 Å
H ×4 at 0.7399 0.5886 0.2702; neighbours 1 O at 0.98 Å
H ×4 at 0.1805 0.6275 0.0565; neighbours 1 O at 0.98 Å
H ×4 at 0.1258 0.2902 0.3446; neighbours 1 O at 0.98 Å
H ×4 at 0.6107 0.8074 0.1673; neighbours 1 O at 0.97 Å
H ×4 at 0.6449 0.7121 0.2830; neighbours 1 O at 0.97 Å
H ×4 at 0.2178 0.6716 0.1410; neighbours 1 O at 0.98 Å
H ×4 at 0.2120 0.9006 0.0313; neighbours 1 O at 0.98 Å
H ×4 at 0.1680 0.8908 0.1176; neighbours 1 O at 0.97 Å
O ×4 at 0.5324 0.8705 0.2613; neighbours 1 P at 1.52 Å, 1 Na at 2.30 Å, 1 K at 2.85 Å
O ×4 at 0.1597 0.7959 0.1952; neighbours 1 P at 1.52 Å
O ×4 at 0.7189 0.7891 0.1275; neighbours 2 H at 0.97 Å, 3 K at 2.73–3.03 Å
O ×4 at 0.1451 0.9423 0.0740; neighbours 2 H at 0.97 Å, 3 K at 2.65–3.01 Å
O ×4 at 0.2940 0.6648 0.4524; neighbours 1 P at 1.51 Å, 3 K at 2.70–2.98 Å
O ×4 at 0.2297 0.6040 0.1087; neighbours 2 H at 0.98 Å, 1 Na at 2.33 Å, 2 K at 2.85–2.98 Å
O ×4 at 0.1379 0.9693 0.2817; neighbours 1 P at 1.52 Å, 1 Na at 2.48 Å, 2 K at 2.81–2.87 Å
O ×4 at 0.2119 0.7746 0.3354; neighbours 2 P at 1.62 Å, 1 K at 2.80 Å, 1 Na at 2.87 Å
O ×4 at 0.6759 0.6397 0.3081; neighbours 2 H at 0.97 Å, 3 K at 2.85–3.33 Å
O ×4 at 0.5076 0.8534 0.4374; neighbours 1 P at 1.51 Å, 1 Na at 2.30 Å, 3 K at 2.74–2.84 Å
O ×4 at 0.0711 0.8514 0.4597; neighbours 1 P at 1.52 Å, 1 Na at 2.35 Å, 3 K at 2.89–3.05 Å
Volume 288.7 Å³ per formula unit, formation energy -46.97 eV per formula unit

---

Relaxed crystal structures (±5 kJ/mol per atom)

### K3Na3H6P6TeO24
Space group C2/c (No. 15), 172 atoms in the conventional cell
Cell: a = 18.007 Å, b = 10.886 Å, c = 12.194 Å, β = 118.69 °
K ×8 at 0.2071 0.0614 0.2422; neighbours 11 O at 2.71–3.51 Å
K ×4 at 0.5000 0.1356 0.2500; neighbours 8 O at 2.65–3.06 Å
Na ×8 at 0.3960 0.8564 0.2449; neighbours 6 O at 2.38–2.56 Å
Na ×4 at 0.5000 0.5665 0.2500; neighbours 6 O at 2.33–2.61 Å
Te ×4 at 0.2500 0.2500 0.0000; neighbours 6 O at 1.80–2.10 Å
P ×8 at 0.6629 0.3271 0.0189; neighbours 4 O at 1.48–1.62 Å
P ×8 at 0.4114 0.0980 0.4775; neighbours 4 O at 1.48–1.63 Å
P ×8 at 0.4954 0.3248 0.4804; neighbours 4 O at 1.48–1.61 Å
H ×8 at 0.3318 0.8468 0.4118; neighbours 1 O at 0.98 Å
H ×8 at 0.2069 0.0245 0.9986; neighbours 1 O at 0.99 Å
H ×8 at 0.8835 0.8976 0.0754; neighbours 1 O at 1.02 Å
O ×8 at 0.1758 0.9101 0.4364; neighbours 2 H at 0.99–1.02 Å, 1 Te at 2.10 Å, 2 K at 3.15–3.51 Å
O ×8 at 0.2909 0.7798 0.3801; neighbours 1 H at 0.98 Å, 1 Te at 1.95 Å, 2 K at 2.82–3.47 Å
O ×8 at 0.3299 0.1886 0.4344; neighbours 2 P at 1.59–1.63 Å, 1 K at 2.71 Å
O ×8 at 0.2428 0.8949 0.0959; neighbours 1 P at 1.48 Å, 1 Na at 2.50 Å, 1 K at 2.82 Å
O ×8 at 0.3808 0.9932 0.3900; neighbours 1 P at 1.48 Å, 1 Na at 2.43 Å, 1 K at 2.86 Å
O ×8 at 0.4037 0.3828 0.4402; neighbours 2 P at 1.61 Å, 1 K at 2.91 Å
O ×8 at 0.3330 0.1564 0.1156; neighbours 1 Te at 1.80 Å, 2 K at 2.65–3.46 Å
O ×8 at 0.4696 0.1838 0.4410; neighbours 2 P at 1.61 Å, 1 K at 2.69 Å
O ×8 at 0.4502 0.6651 0.3828; neighbours 1 P at 1.48 Å, 2 Na at 2.44–2.56 Å, 1 K at 2.73 Å
O ×8 at 0.3742 0.6687 0.1189; neighbours 1 P at 1.48 Å, 2 Na at 2.33–2.47 Å, 1 K at 2.96 Å
O ×8 at 0.5240 0.3761 0.3937; neighbours 1 P at 1.49 Å, 1 Na at 2.61 Å, 1 K at 3.06 Å
O ×8 at 0.4536 0.9186 0.1145; neighbours 1 P at 1.48 Å, 2 Na at 2.38–2.51 Å, 1 K at 2.77 Å
Volume 524.2 Å³ per formula unit, formation energy -8565 kJ/mol

---

### K3Na3H6P6TeO24
Space group R-3c (No. 167), 258 atoms in the conventional cell
Cell: a = 10.837 Å, c = 31.803 Å
K ×18 at 0.3333 0.0425 0.4167; neighbours 8 O at 2.59–3.22 Å
Na ×18 at 0.5277 0.8610 0.4167; neighbours 6 O at 2.44–2.49 Å
Te ×6 at 0.0000 0.0000 0.5000; neighbours 6 O at 1.90 Å
P ×36 at 0.9989 0.1524 0.6579; neighbours 4 O at 1.48–1.62 Å
H ×36 at 0.1821 0.9497 0.5296; neighbours 1 O at 0.98 Å
O ×36 at 0.0809 0.1629 0.5354; neighbours 1 H at 0.98 Å, 1 Te at 1.90 Å, 1 K at 2.59 Å
O ×36 at 0.9981 0.2609 0.6299; neighbours 1 P at 1.48 Å, 1 Na at 2.49 Å, 1 K at 3.22 Å
O ×36 at 0.3363 0.8369 0.3709; neighbours 1 P at 1.48 Å, 2 Na at 2.44–2.48 Å, 1 K at 2.67 Å
O ×36 at 0.1318 0.1323 0.6443; neighbours 2 P at 1.61 Å, 1 K at 2.78 Å
Volume 539.1 Å³ per formula unit, formation energy -8704 kJ/mol

---

### K2NaV5H10O19
Space group P-1 (No. 2), 74 atoms in the conventional cell
Cell: a = 8.518 Å, b = 10.281 Å, c = 11.009 Å, α = 108.34 °, β = 92.34 °, γ = 114.17 °
K ×2 at 0.0948 0.7818 0.9819; neighbours 8 O at 2.78–3.14 Å
K ×2 at 0.4642 0.2050 0.4338; neighbours 8 O at 2.73–3.24 Å
Na ×2 at 0.0906 0.6645 0.6266; neighbours 6 O at 2.29–2.43 Å
V ×2 at 0.4550 0.7919 0.2264; neighbours 6 O at 1.61–2.30 Å
V ×2 at 0.3116 0.5030 0.9820; neighbours 6 O at 1.68–2.12 Å
V ×2 at 0.3374 0.2105 0.9970; neighbours 6 O at 1.61–2.25 Å
V ×2 at 0.8133 0.7883 0.2653; neighbours 6 O at 1.59–2.36 Å
V ×2 at 0.4705 0.5015 0.2428; neighbours 6 O at 1.63–2.21 Å
H ×2 at 0.3907 0.7541 0.8259; neighbours 1 O at 0.97 Å
H ×2 at 0.7404 0.5357 0.5566; neighbours 1 O at 0.97 Å
H ×2 at 0.9668 0.5411 0.2158; neighbours 1 O at 0.97 Å
H ×2 at 0.8566 0.7837 0.7624; neighbours 1 O at 0.96 Å
H ×2 at 0.4082 0.9157 0.8366; neighbours 1 O at 0.97 Å
H ×2 at 0.1382 0.5361 0.2582; neighbours 1 O at 0.97 Å
H ×2 at 0.9703 0.0703 0.2070; neighbours 1 O at 0.97 Å
H ×2 at 0.7460 0.0739 0.4285; neighbours 1 O at 0.97 Å
H ×2 at 0.8059 0.1900 0.5678; neighbours 1 O at 0.96 Å
H ×2 at 0.2238 0.4416 0.5714; neighbours 1 O at 0.98 Å
O ×2 at 0.2519 0.6330 0.0745; neighbours 2 V at 1.68–2.05 Å, 1 K at 2.78 Å
O ×2 at 0.3640 0.8971 0.2965; neighbours 1 V at 1.61 Å, 1 K at 2.78 Å
O ×2 at 0.9886 0.5181 0.7534; neighbours 2 H at 0.97 Å, 1 Na at 2.31 Å, 1 K at 2.83 Å
O ×2 at 0.8012 0.5116 0.4869; neighbours 2 H at 0.97 Å, 2 Na at 2.39–2.43 Å, 1 K at 3.13 Å
O ×2 at 0.5597 0.3761 0.1160; neighbours 3 V at 1.93–1.99 Å
O ×2 at 0.6504 0.1926 0.2165; neighbours 2 H at 0.97 Å, 1 Na at 2.33 Å, 2 K at 2.92–3.14 Å
O ×2 at 0.6722 0.8813 0.3267; neighbours 2 V at 1.81–1.85 Å, 1 K at 3.16 Å
O ×2 at 0.0044 0.1107 0.6342; neighbours 1 V at 1.59 Å
O ×2 at 0.7326 0.8942 0.9160; neighbours 1 V at 1.61 Å, 1 K at 2.83 Å
O ×2 at 0.2749 0.3800 0.0842; neighbours 3 V at 1.89–2.02 Å, 1 K at 2.82 Å
O ×2 at 0.9798 0.8185 0.7606; neighbours 2 H at 0.96 Å, 1 Na at 2.33 Å, 1 K at 2.78 Å
O ×2 at 0.8627 0.6256 0.1423; neighbours 2 V at 1.71–2.00 Å, 1 K at 3.01 Å
O ×2 at 0.3107 0.3665 0.6687; neighbours 2 V at 1.79–1.89 Å, 1 K at 3.24 Å
O ×2 at 0.3954 0.3933 0.3281; neighbours 1 V at 1.63 Å, 1 K at 2.78 Å
O ×2 at 0.4465 0.3762 0.8937; neighbours 6 V at 2.06–2.36 Å
O ×2 at 0.4606 0.1258 0.8996; neighbours 2 V at 1.81–1.86 Å
O ×2 at 0.8508 0.8691 0.1346; neighbours 2 V at 1.83–1.85 Å, 1 K at 2.97 Å
O ×2 at 0.2364 0.8233 0.5197; neighbours 2 H at 0.96 Å, 1 Na at 2.29 Å, 1 K at 2.73 Å
O ×2 at 0.3786 0.6363 0.2960; neighbours 2 V at 1.81–1.88 Å, 1 K at 2.85 Å
Volume 409.3 Å³ per formula unit, formation energy -6737 kJ/mol

---

### K2Na2XeH16O14
Space group C2/c (No. 15), 140 atoms in the conventional cell
Cell: a = 10.670 Å, b = 12.190 Å, c = 10.735 Å, β = 109.02 °
K ×8 at 0.8700 0.8998 0.0269; neighbours 11 O at 2.78–3.25 Å
Na ×4 at 0.5000 0.3507 0.7500; neighbours 6 O at 2.33–2.37 Å
Na ×4 at 0.5000 0.9084 0.2500; neighbours 6 O at 2.36–2.41 Å
H ×8 at 0.6200 0.3081 0.0494; neighbours 1 O at 0.97 Å
H ×8 at 0.2132 0.8777 0.9968; neighbours 1 O at 0.97 Å
H ×8 at 0.3917 0.1999 0.9135; neighbours 1 O at 0.98 Å
H ×8 at 0.2759 0.2259 0.7841; neighbours 1 O at 0.98 Å
H ×8 at 0.1348 0.9309 0.2168; neighbours 1 O at 0.97 Å
H ×8 at 0.2330 0.0310 0.2439; neighbours 1 O at 0.98 Å
H ×8 at 0.3861 0.0258 0.0449; neighbours 1 O at 0.98 Å
H ×8 at 0.3882 0.9338 0.9448; neighbours 1 O at 0.99 Å
Xe ×4 at 0.5000 0.1771 0.2500; neighbours 6 O at 1.84–1.86 Å
O ×8 at 0.3968 0.2861 0.2891; neighbours 1 Xe at 1.86 Å, 2 K at 2.97–3.07 Å
O ×8 at 0.6029 0.0699 0.2107; neighbours 1 Xe at 1.84 Å, 1 Na at 2.36 Å
O ×8 at 0.3895 0.1757 0.0769; neighbours 1 Xe at 1.85 Å, 2 K at 2.78 Å
O ×8 at 0.6223 0.3513 0.9737; neighbours 2 H at 0.97 Å, 1 Na at 2.33 Å, 2 K at 2.99–3.04 Å
O ×8 at 0.3728 0.2203 0.8212; neighbours 2 H at 0.98 Å, 2 Na at 2.36 Å, 1 K at 3.12 Å
O ×8 at 0.1394 0.0105 0.2229; neighbours 2 H at 0.97 Å, 1 Na at 2.33 Å, 3 K at 2.87–3.25 Å
O ×8 at 0.3664 0.9480 0.0257; neighbours 2 H at 0.98 Å, 1 Na at 2.41 Å, 1 K at 3.03 Å
Volume 330.0 Å³ per formula unit, formation energy -3543 kJ/mol